## Relaxed crystal structures (computed, machine-learned potential, ±0.03 eV per atom)

ReNO2
Space group I-4m2 (No. 119), 32 atoms in the conventional cell
Cell: a = 5.384 Å, c = 14.909 Å
Re ×8 at 0.7608 0.5000 0.3143; neighbours 4 O at 1.91–2.10 Å, 4 Re at 2.58–2.81 Å
N ×8 at 0.3873 0.0000 0.5170; neighbours 1 N at 1.21 Å, 1 O at 1.45 Å
O ×8 at 0.0000 0.7176 0.3931; neighbours 1 N at 1.45 Å, 2 Re at 2.10 Å
O ×8 at 0.2591 0.5000 0.6845; neighbours 2 Re at 1.91 Å
Volume 54.0 Å³ per formula unit, formation energy −0.46 eV per formula unit

RhN5O7
Space group P2_1/c (No. 14), 52 atoms in the conventional cell
Cell: a = 6.059 Å, b = 8.860 Å, c = 15.438 Å, β = 111.57 °
Rh ×4 at 0.4928 0.1695 0.4916; neighbours 3 N at 1.62–2.15 Å, 3 O at 1.92–2.59 Å
N ×4 at 0.7749 0.2606 0.4674; neighbours 2 O at 1.20–1.22 Å, 1 Rh at 2.05 Å
N ×4 at 0.5814 0.3188 0.6092; neighbours 2 O at 1.20–1.22 Å, 1 Rh at 2.15 Å
N ×4 at 0.0075 0.0376 0.7138; neighbours 2 O at 1.22 Å, 1 N at 1.41 Å
N ×4 at 0.2546 0.2637 0.4333; neighbours 1 Rh at 1.62 Å
N ×4 at 0.1614 0.0118 0.2499; neighbours 1 N at 1.41 Å
O ×4 at 0.5271 0.9877 0.4256; neighbours 2 Rh at 1.92–1.96 Å
O ×4 at 0.7760 0.3588 0.4142; neighbours 1 N at 1.20 Å
O ×4 at 0.9425 0.1925 0.5233; neighbours 1 N at 1.22 Å, 1 Rh at 2.59 Å
O ×4 at 0.6931 0.4321 0.6063; neighbours 1 N at 1.22 Å
O ×4 at 0.5122 0.2810 0.6696; neighbours 1 N at 1.20 Å
O ×4 at 0.0734 0.9447 0.6706; neighbours 1 N at 1.22 Å
O ×4 at 0.0693 0.1686 0.7298; neighbours 1 N at 1.22 Å
Volume 192.7 Å³ per formula unit, formation energy 6.20 eV per formula unit

RhN6O9
Space group P1 (No. 1), 16 atoms in the conventional cell
Cell: a = 5.452 Å, b = 5.822 Å, c = 7.624 Å, α = 80.05 °, β = 84.93 °, γ = 74.00 °
Rh ×1 at 0.5318 0.9334 0.0143; neighbours 3 N at 1.89–2.05 Å, 3 O at 2.09–2.60 Å
N ×1 at 0.9845 0.5517 0.4560; neighbours 2 O at 1.19 Å
N ×1 at 0.8828 0.0778 0.7216; neighbours 2 O at 1.22–1.30 Å
N ×1 at 0.6228 0.3665 0.1017; neighbours 2 O at 1.23–1.29 Å
N ×1 at 0.3042 0.9330 0.2164; neighbours 1 O at 1.14 Å, 1 Rh at 1.89 Å
N ×1 at 0.3953 0.7498 0.8695; neighbours 1 O at 1.14 Å, 1 Rh at 1.98 Å
N ×1 at 0.2933 0.2227 0.8672; neighbours 1 O at 1.14 Å, 1 Rh at 2.05 Å
O ×1 at 0.8304 0.7436 0.4347; neighbours 1 N at 1.19 Å
O ×1 at 0.8358 0.8917 0.8256; neighbours 1 N at 1.30 Å, 1 Rh at 2.09 Å
O ×1 at 0.7257 0.1365 0.1335; neighbours 1 N at 1.29 Å, 1 Rh at 2.14 Å
O ×1 at 0.4352 0.7410 0.7212; neighbours 1 N at 1.14 Å
O ×1 at 0.7291 0.2718 0.7319; neighbours 1 N at 1.22 Å
O ×1 at 0.1761 0.3788 0.9359; neighbours 1 N at 1.14 Å
O ×1 at 0.2095 0.4913 0.4776; neighbours 1 N at 1.20 Å
O ×1 at 0.2617 0.0208 0.3424; neighbours 1 N at 1.14 Å
O ×1 at 0.7471 0.4895 0.1506; neighbours 1 N at 1.23 Å, 1 Rh at 2.60 Å
Volume 228.9 Å³ per formula unit, formation energy 1.14 eV per formula unit

N5S6O4
Space group P2_1/c (No. 14), 60 atoms in the conventional cell
Cell: a = 6.884 Å, b = 12.100 Å, c = 11.813 Å, β = 110.56 °
S ×4 at 0.4120 0.2175 0.7433; neighbours 2 O at 1.43 Å, 2 N at 1.59–1.69 Å
S ×4 at 0.0393 0.1934 0.5607; neighbours 2 O at 1.42–1.45 Å, 2 N at 1.58–1.67 Å
S ×4 at 0.0881 0.5616 0.6473; neighbours 1 N at 1.61 Å, 1 S at 2.14 Å
S ×4 at 0.2269 0.0476 0.9737; neighbours 1 N at 1.61 Å, 1 S at 2.14 Å
S ×4 at 0.4100 0.1420 0.5187; neighbours 2 N at 1.54 Å
S ×4 at 0.1400 0.9171 0.7718; neighbours 2 N at 1.56 Å
N ×4 at 0.6990 0.4604 0.6063; neighbours 2 S at 1.57–1.61 Å
N ×4 at 0.1853 0.1662 0.6944; neighbours 2 S at 1.58 Å
N ×4 at 0.0717 0.4755 0.7472; neighbours 2 S at 1.56–1.61 Å
N ×4 at 0.1734 0.3381 0.9711; neighbours 2 S at 1.54–1.67 Å
N ×4 at 0.5322 0.1635 0.6537; neighbours 2 S at 1.54–1.69 Å
O ×4 at 0.1340 0.6206 0.9736; neighbours 1 S at 1.42 Å
O ×4 at 0.9942 0.3099 0.5409; neighbours 1 S at 1.45 Å
O ×4 at 0.5166 0.1734 0.8611; neighbours 1 S at 1.43 Å
O ×4 at 0.4219 0.3347 0.7279; neighbours 1 S at 1.43 Å
Volume 230.3 Å³ per formula unit, formation energy −0.36 eV per formula unit

* * *

## Relaxed crystal structures (±0.7 kcal/mol per atom)

N4S5O3
Space group P2_1/c (No. 14), 48 atoms in the conventional cell
Cell: a = 7.009 Å, b = 10.248 Å, c = 12.206 Å, β = 119.83 °
S ×4 at 0.3817 0.4324 0.5878; neighbours 2 N at 1.60–1.66 Å
S ×4 at 0.7814 0.4620 0.8327; neighbours 2 N at 1.55–1.58 Å
S ×4 at 0.5447 0.3341 0.9503; neighbours 2 N at 1.55–1.58 Å
S ×4 at 0.1483 0.3234 0.7014; neighbours 2 N at 1.59–1.66 Å
S ×4 at 0.1994 0.6147 0.6980; neighbours 3 O at 1.44 Å, 1 N at 1.75 Å
N ×4 at 0.2445 0.4549 0.6650; neighbours 3 S at 1.66–1.75 Å
N ×4 at 0.6380 0.4508 0.6877; neighbours 2 S at 1.55–1.60 Å
N ×4 at 0.6764 0.4388 0.9192; neighbours 2 S at 1.58 Å
N ×4 at 0.3160 0.2880 0.8453; neighbours 2 S at 1.55–1.59 Å
O ×4 at 0.0537 0.6696 0.5754; neighbours 1 S at 1.44 Å
O ×4 at 0.4169 0.6704 0.7589; neighbours 1 S at 1.44 Å
O ×4 at 0.1057 0.5918 0.7777; neighbours 1 S at 1.44 Å
Volume 190.1 Å³ per formula unit, formation energy 3 kcal/mol

N2SO4
Space group P1 (No. 1), 28 atoms in the conventional cell
Cell: a = 6.309 Å, b = 8.310 Å, c = 9.533 Å, α = 83.93 °, β = 87.98 °, γ = 80.54 °
S ×1 at 0.3204 0.0897 0.5640; neighbours 2 O at 1.43 Å
S ×1 at 0.7873 0.3767 0.4102; neighbours 2 O at 1.44 Å
S ×1 at 0.7080 0.6257 0.9784; neighbours 2 O at 1.43 Å
S ×1 at 0.1498 0.9185 0.0763; neighbours 2 O at 1.43 Å
N ×1 at 0.9321 0.2193 0.7672; neighbours 1 O at 1.16 Å
N ×1 at 0.4853 0.2306 0.1932; neighbours 1 O at 1.16 Å
N ×1 at 0.0116 0.7197 0.7170; neighbours 1 O at 1.16 Å
N ×1 at 0.5932 0.7732 0.3306; neighbours 1 N at 1.19 Å, 1 O at 1.22 Å
N ×1 at 0.6571 0.2174 0.8507; neighbours 1 O at 1.16 Å
N ×1 at 0.2710 0.3602 0.0786; neighbours 1 O at 1.16 Å
N ×1 at 0.2831 0.6278 0.6406; neighbours 1 O at 1.16 Å
N ×1 at 0.7602 0.8207 0.3375; neighbours 1 N at 1.19 Å, 1 O at 1.20 Å
O ×1 at 0.4767 0.9434 0.5696; neighbours 1 S at 1.43 Å
O ×1 at 0.9051 0.4976 0.4511; neighbours 1 S at 1.44 Å
O ×1 at 0.7414 0.4701 0.0617; neighbours 1 S at 1.43 Å
O ×1 at 0.0063 0.0699 0.0469; neighbours 1 S at 1.43 Å
O ×1 at 0.9734 0.8560 0.6724; neighbours 1 N at 1.16 Å
O ×1 at 0.5085 0.6627 0.2943; neighbours 1 N at 1.22 Å
O ×1 at 0.9812 0.3463 0.7753; neighbours 1 N at 1.16 Å
O ×1 at 0.5063 0.0970 0.1632; neighbours 1 N at 1.16 Å
O ×1 at 0.3695 0.5389 0.7300; neighbours 1 N at 1.16 Å
O ×1 at 0.8513 0.9261 0.3722; neighbours 1 N at 1.20 Å
O ×1 at 0.6100 0.0905 0.8406; neighbours 1 N at 1.16 Å
O ×1 at 0.2164 0.4800 0.1308; neighbours 1 N at 1.16 Å
O ×1 at 0.2060 0.1398 0.4350; neighbours 1 S at 1.44 Å
O ×1 at 0.6591 0.3018 0.5179; neighbours 1 S at 1.44 Å
O ×1 at 0.7775 0.7610 0.0356; neighbours 1 S at 1.44 Å
O ×1 at 0.2523 0.8393 0.9592; neighbours 1 S at 1.44 Å
Volume 122.5 Å³ per formula unit, formation energy −34 kcal/mol

N4S4O3
Space group P2_1/c (No. 14), 44 atoms in the conventional cell
Cell: a = 5.674 Å, b = 10.383 Å, c = 12.267 Å, β = 107.48 °
S ×4 at 0.0566 0.9418 0.8791; neighbours 1 N at 1.56 Å, 1 S at 2.07 Å
S ×4 at 0.0092 0.6854 0.9845; neighbours 2 N at 1.54–1.57 Å
S ×4 at 0.3683 0.6111 0.8694; neighbours 2 N at 1.54–1.57 Å
S ×4 at 0.3160 0.8902 0.7991; neighbours 1 N at 1.56 Å, 1 S at 2.07 Å
N ×4 at 0.9798 0.8262 0.9425; neighbours 2 S at 1.54–1.56 Å
N ×4 at 0.1916 0.5952 0.9457; neighbours 2 S at 1.57 Å
N ×4 at 0.3826 0.7440 0.8159; neighbours 2 S at 1.54–1.56 Å
N ×4 at 0.3352 0.2070 0.8511; neighbours 3 O at 1.24–1.28 Å
O ×4 at 0.4952 0.1552 0.9313; neighbours 1 N at 1.24 Å
O ×4 at 0.1841 0.1364 0.7772; neighbours 1 N at 1.28 Å
O ×4 at 0.3188 0.3259 0.8412; neighbours 1 N at 1.24 Å
Volume 172.3 Å³ per formula unit, formation energy 70 kcal/mol

N4SO5
Space group P2_12_12_1 (No. 19), 40 atoms in the conventional cell
Cell: a = 7.147 Å, b = 8.905 Å, c = 9.585 Å
S ×4 at 0.8776 0.2011 0.0887; neighbours 3 O at 1.43 Å, 1 N at 1.95 Å
N ×4 at 0.8541 0.2623 0.8942; neighbours 1 O at 1.16 Å, 1 S at 1.95 Å
N ×4 at 0.8562 0.4567 0.7885; neighbours 1 O at 1.11 Å
N ×4 at 0.2910 0.3442 0.5660; neighbours 1 N at 1.11 Å
N ×4 at 0.9443 0.1548 0.4488; neighbours 1 N at 1.11 Å
O ×4 at 0.9179 0.3430 0.1508; neighbours 1 S at 1.43 Å
O ×4 at 0.0291 0.0966 0.0750; neighbours 1 S at 1.43 Å
O ×4 at 0.1954 0.3616 0.8892; neighbours 1 S at 1.43 Å
O ×4 at 0.8409 0.1704 0.8089; neighbours 1 N at 1.16 Å
O ×4 at 0.8451 0.4122 0.6806; neighbours 1 N at 1.11 Å
Volume 152.5 Å³ per formula unit, formation energy −81 kcal/mol

N3S2O8
Space group Cc (No. 9), 52 atoms in the conventional cell
Cell: a = 10.103 Å, b = 5.329 Å, c = 17.501 Å, β = 92.90 °
S ×4 at 0.8501 0.1710 0.4058; neighbours 3 O at 1.41 Å
S ×4 at 0.6462 0.6699 0.5943; neighbours 3 O at 1.42 Å
N ×4 at 0.8731 0.3618 0.7043; neighbours 1 O at 1.15 Å
N ×4 at 0.6255 0.8579 0.2958; neighbours 1 O at 1.15 Å
N ×4 at 0.9983 0.6461 0.4998
O ×4 at 0.8774 0.5866 0.1406; neighbours 1 N at 1.15 Å
O ×4 at 0.6207 0.0866 0.8592; neighbours 1 N at 1.15 Å
O ×4 at 0.7971 0.6196 0.8654; neighbours 1 S at 1.41 Å
O ×4 at 0.7004 0.1202 0.1348; neighbours 1 S at 1.42 Å
O ×4 at 0.5771 0.4824 0.6335; neighbours 1 S at 1.42 Å
O ×4 at 0.9195 0.9844 0.3664; neighbours 1 S at 1.42 Å
O ×4 at 0.6601 0.3496 0.0143; neighbours 1 S at 1.42 Å
O ×4 at 0.8374 0.8499 0.9858; neighbours 1 S at 1.42 Å
Volume 235.3 Å³ per formula unit, formation energy −54 kcal/mol

N2SO2
Space group P2_1/c (No. 14), 60 atoms in the conventional cell
Cell: a = 10.930 Å, b = 6.509 Å, c = 14.015 Å, β = 91.82 °
S ×4 at 0.7083 0.9788 0.5127; neighbours 2 O at 1.41 Å, 2 N at 1.67 Å
S ×4 at 0.6039 0.8540 0.3354; neighbours 2 O at 1.41 Å, 1 N at 1.50 Å
S ×4 at 0.8997 0.7489 0.4388; neighbours 2 O at 1.41 Å, 1 N at 1.52 Å
N ×4 at 0.6042 0.9876 0.4227; neighbours 2 S at 1.50–1.67 Å
N ×4 at 0.7514 0.1786 0.2585; neighbours 1 N at 1.10 Å
N ×4 at 0.8405 0.9551 0.4578; neighbours 2 S at 1.52–1.67 Å
N ×4 at 0.5125 0.5361 0.4662; neighbours 1 N at 1.10 Å
N ×4 at 0.9303 0.7453 0.6729
N ×4 at 0.8052 0.3210 0.2601; neighbours 1 N at 1.10 Å
O ×4 at 0.6829 0.8071 0.5707; neighbours 1 S at 1.41 Å
O ×4 at 0.7097 0.1807 0.5492; neighbours 1 S at 1.41 Å
O ×4 at 0.7012 0.7168 0.3162; neighbours 1 S at 1.42 Å
O ×4 at 0.5026 0.8764 0.2713; neighbours 1 S at 1.41 Å
O ×4 at 0.8577 0.5607 0.4759; neighbours 1 S at 1.41 Å
O ×4 at 0.0045 0.7615 0.3827; neighbours 1 S at 1.41 Å
Volume 83.1 Å³ per formula unit, formation energy −9 kcal/mol